Crystal structures (computed, ±0.05 eV/atom)

### Co2Cu3C12N12
Space group Cm (No. 8), 58 atoms in the conventional cell
Cell: a = 10.070 Å, b = 9.944 Å, c = 11.099 Å, β = 96.51 °
Co ×2 at 0.4963 0.5000 0.2439; neighbours 6 C at 1.87–1.89 Å
Co ×2 at 0.9888 0.5000 0.7585; neighbours 6 C at 1.87–1.89 Å
Cu ×2 at 0.4931 0.5000 0.7764; neighbours 5 N at 1.95–2.16 Å
Cu ×2 at 0.4713 0.0000 0.2048; neighbours 5 N at 1.95–2.43 Å
Cu ×2 at 0.2248 0.5000 0.4633; neighbours 3 N at 1.87–2.00 Å
C ×4 at 0.9878 0.3111 0.7587; neighbours 1 N at 1.16 Å, 1 Co at 1.88 Å
C ×4 at 0.4948 0.3100 0.2360; neighbours 1 N at 1.16 Å, 1 Co at 1.89 Å
C ×2 at 0.4737 0.5000 0.4105; neighbours 1 N at 1.17 Å, 1 Co at 1.89 Å
C ×2 at 0.9974 0.5000 0.9281; neighbours 1 N at 1.16 Å, 1 Co at 1.88 Å
C ×2 at 0.2999 0.0000 0.7483; neighbours 1 N at 1.16 Å, 1 Co at 1.89 Å
C ×2 at 0.3100 0.5000 0.2433; neighbours 1 N at 1.17 Å, 1 Co at 1.88 Å
C ×2 at 0.0010 0.0000 0.0751; neighbours 1 N at 1.16 Å, 1 Co at 1.88 Å
C ×2 at 0.0057 0.5000 0.5929; neighbours 1 N at 1.17 Å, 1 Co at 1.87 Å
C ×2 at 0.1774 0.5000 0.7686; neighbours 1 N at 1.16 Å, 1 Co at 1.89 Å
C ×2 at 0.1833 0.0000 0.2645; neighbours 1 N at 1.16 Å, 1 Co at 1.87 Å
N ×4 at 0.9882 0.1949 0.7576; neighbours 1 C at 1.16 Å, 1 Cu at 1.95 Å
N ×4 at 0.4898 0.1941 0.2268; neighbours 1 C at 1.16 Å, 1 Cu at 1.95 Å
N ×2 at 0.4157 0.5000 0.4962; neighbours 1 C at 1.17 Å, 1 Cu at 1.92 Å
N ×2 at 0.0036 0.5000 0.0329; neighbours 1 C at 1.16 Å, 1 Cu at 1.97 Å
N ×2 at 0.1849 0.0000 0.7482; neighbours 1 C at 1.16 Å, 1 Cu at 1.99 Å
N ×2 at 0.2065 0.5000 0.2823; neighbours 1 C at 1.17 Å, 2 Cu at 2.00–2.43 Å
N ×2 at 0.0082 0.0000 0.9717; neighbours 1 C at 1.16 Å, 1 Cu at 2.16 Å
N ×2 at 0.0482 0.5000 0.4993; neighbours 1 C at 1.17 Å, 1 Cu at 1.87 Å
N ×2 at 0.2913 0.5000 0.7609; neighbours 1 C at 1.16 Å, 1 Cu at 2.02 Å
N ×2 at 0.2990 0.0000 0.2726; neighbours 1 C at 1.16 Å, 1 Cu at 1.97 Å
Volume 552.1 Å³ per formula unit, formation energy 0.478 eV/atom

---

### V2O3F
Space group Amm2 (No. 38), 60 atoms in the conventional cell
Cell: a = 14.707 Å, b = 6.281 Å, c = 6.779 Å
V ×4 at 0.6000 0.5000 0.4980; neighbours 4 O at 1.92–1.99 Å, 2 F at 2.00 Å
V ×4 at 0.1997 0.5000 0.4984; neighbours 4 O at 1.92–1.99 Å, 2 F at 2.00 Å
V ×2 at 0.0000 0.5000 0.4974; neighbours 4 O at 1.92–1.98 Å, 2 F at 2.01 Å
V ×4 at 0.3001 0.5000 0.9499; neighbours 5 O at 1.72–1.94 Å, 1 F at 2.37 Å
V ×4 at 0.8997 0.5000 0.0451; neighbours 5 O at 1.73–1.94 Å, 1 F at 2.35 Å
V ×2 at 0.5000 0.5000 0.0463; neighbours 5 O at 1.72–1.94 Å, 1 F at 2.37 Å
O ×4 at 0.0996 0.5000 0.3009; neighbours 3 V at 1.73–1.99 Å
O ×2 at 0.5000 0.5000 0.3007; neighbours 3 V at 1.72–1.99 Å
O ×8 at 0.2002 0.3060 0.9983; neighbours 3 V at 1.92–1.94 Å
O ×8 at 0.4000 0.3060 0.9981; neighbours 3 V at 1.92–1.94 Å
O ×4 at 0.0000 0.3058 0.0004; neighbours 3 V at 1.92–1.94 Å
O ×4 at 0.3000 0.5000 0.6955; neighbours 3 V at 1.72–1.99 Å
F ×4 at 0.2999 0.5000 0.2993; neighbours 3 V at 2.00–2.37 Å
F ×2 at 0.5000 0.5000 0.6970; neighbours 3 V at 2.00–2.37 Å
F ×4 at 0.1003 0.5000 0.6990; neighbours 3 V at 2.00–2.35 Å
Volume 62.6 Å³ per formula unit, formation energy -2.669 eV/atom